# Crystal structures (computed, ±0.03 eV/atom)

NdNbO4
Space group C2/c (No. 15), 24 atoms in the conventional cell
Cell: a = 7.132 Å, b = 11.191 Å, c = 5.112 Å, β = 130.36 °
Nd ×4 at 0.0000 0.6299 0.7500
Nb ×4 at 0.5000 0.6012 0.7500
O ×8 at 0.3487 0.7070 0.8399
O ×8 at 0.7618 0.9684 0.7995
Volume 77.7 Å³ per formula unit, formation energy −3.412 eV/atom

Nd3NbO7
Space group Cmcm (No. 63), 44 atoms in the conventional cell
Cell: a = 10.863 Å, b = 7.373 Å, c = 7.621 Å
Nd ×8 at 0.2265 0.2978 0.7500
Nd ×4 at 0.5000 0.5000 0.0000
Nb ×4 at 0.0000 0.5000 0.5000
O ×4 at 0.0000 0.4266 0.7500
O ×8 at 0.3697 0.5249 0.7500
O ×16 at 0.1267 0.6891 0.5361
Volume 152.6 Å³ per formula unit, formation energy −3.592 eV/atom

NdNb3O9
Space group P1 (No. 1), 26 atoms in the conventional cell
Cell: a = 5.514 Å, b = 8.714 Å, c = 8.756 Å, α = 101.98 °, β = 108.21 °, γ = 107.79 °
Nd ×1 at 0.3379 0.6751 0.0048
Nd ×1 at 0.6932 0.3511 0.0007
Nb ×1 at 0.0333 0.7673 0.2756
Nb ×1 at 0.3684 0.9218 0.7576
Nb ×1 at 0.3466 0.4153 0.2565
Nb ×1 at 0.6849 0.5852 0.7389
Nb ×1 at 0.6901 0.0876 0.2534
Nb ×1 at 0.0119 0.2463 0.7405
O ×1 at 0.3357 0.9085 0.2507
O ×1 at 0.7906 0.8942 0.2170
O ×1 at 0.6247 0.5747 0.2086
O ×1 at 0.8670 0.6437 0.9975
O ×1 at 0.1467 0.8464 0.5105
O ×1 at 0.0123 0.7301 0.7504
O ×1 at 0.1358 0.5757 0.2528
O ×1 at 0.5066 0.7473 0.7724
O ×1 at 0.4789 0.4923 0.4922
O ×1 at 0.9710 0.2398 0.2161
O ×1 at 0.1260 0.3675 0.9983
O ×1 at 0.3411 0.4412 0.7923
O ×1 at 0.4973 0.2513 0.2171
O ×1 at 0.7775 0.3903 0.7415
O ×1 at 0.4593 0.9770 0.9976
O ×1 at 0.8516 0.1672 0.4963
O ×1 at 0.6903 0.0876 0.7753
O ×1 at 0.2214 0.1156 0.7853
Volume 179.3 Å³ per formula unit, formation energy −3.055 eV/atom

NdNb3O9
Space group P-1 (No. 2), 52 atoms in the conventional cell
Cell: a = 5.482 Å, b = 9.515 Å, c = 13.502 Å, α = 90.36 °, β = 90.40 °, γ = 90.80 °
Nd ×2 at 0.7479 0.5788 0.5813
Nd ×2 at 0.7437 0.9158 0.9217
Nb ×2 at 0.2753 0.7642 0.5006
Nb ×2 at 0.2721 0.0862 0.8277
Nb ×2 at 0.2776 0.4121 0.1692
Nb ×2 at 0.7845 0.9237 0.6641
Nb ×2 at 0.7703 0.2685 0.9935
Nb ×2 at 0.7693 0.5892 0.3245
O ×2 at 0.4829 0.8575 0.5871
O ×2 at 0.4701 0.1910 0.9219
O ×2 at 0.4663 0.5262 0.2613
O ×2 at 0.0069 0.9645 0.7700
O ×2 at 0.0283 0.2979 0.0891
O ×2 at 0.0107 0.6275 0.4329
O ×2 at 0.1802 0.9139 0.4113
O ×2 at 0.1862 0.2430 0.7462
O ×2 at 0.1849 0.5800 0.0861
O ×2 at 0.2996 0.2569 0.2551
O ×2 at 0.3187 0.5747 0.5745
O ×2 at 0.3159 0.9306 0.9305
O ×2 at 0.9819 0.1304 0.9292
O ×2 at 0.9915 0.4733 0.2651
O ×2 at 0.9738 0.7985 0.5878
O ×2 at 0.4796 0.6540 0.9138
O ×2 at 0.4643 0.9878 0.2381
O ×2 at 0.4749 0.3129 0.5755
Volume 176.0 Å³ per formula unit, formation energy −3.065 eV/atom